# Relaxed crystal structures (computed, ±5 kJ/mol per atom)

### Na14La4In4Si7S5O48
Space group P1 (No. 1), 246 atoms in the conventional cell
Cell: a = 9.183 Å, b = 15.643 Å, c = 22.426 Å, α = 89.39 °, β = 89.60 °, γ = 89.86 °
Na: neighbours 4 to 8 O at 2.11–3.05 Å
La: neighbours 7 to 9 O at 2.20–3.36 Å
In: neighbours 5 to 6 O at 2.00–2.54 Å
Si: neighbours 4 O at 1.60–1.67 Å
S: neighbours 4 O at 1.45–1.50 Å
O: neighbours 0 to 1 Si at 1.60–1.67 Å, 0 to 1 In at 2.00–2.54 Å, 0 to 4 Na at 2.11–3.05 Å, 0 to 2 La at 2.20–3.36 Å, 0 to 1 S at 1.45–1.50 Å
Volume 1073.8 Å³ per formula unit, formation energy -19849 kJ/mol

---

### LaNiIn
Space group P-62m (No. 189), 9 atoms in the conventional cell
Cell: a = 7.536 Å, c = 4.046 Å
La ×3 at 0.0000 0.4163 0.0000; neighbours 5 Ni at 3.04–3.14 Å, 6 In at 3.28–3.40 Å, 6 La at 3.92–4.05 Å
In ×3 at 0.0000 0.7587 0.5000; neighbours 4 Ni at 2.72–2.92 Å, 2 In at 3.15 Å, 6 La at 3.28–3.40 Å
Ni ×2 at 0.3333 0.6667 0.5000; neighbours 3 In at 2.92 Å, 6 La at 3.04 Å
Ni ×1 at 0.0000 0.0000 0.0000; neighbours 6 In at 2.72 Å, 3 La at 3.14 Å
Volume 66.3 Å³ per formula unit, formation energy -155 kJ/mol

---

### LaNi9In2
Space group P4/mbm (No. 127), 24 atoms in the conventional cell
Cell: a = 8.274 Å, c = 4.837 Å
La ×2 at 0.0000 0.0000 0.0000; neighbours 16 Ni at 3.03–3.28 Å, 4 In at 3.28 Å, 2 La at 4.84 Å
In ×4 at 0.1234 0.6234 0.0000; neighbours 12 Ni at 2.64–2.82 Å, 1 In at 2.89 Å, 2 La at 3.28 Å
Ni ×2 at 0.0000 0.5000 0.5000; neighbours 8 Ni at 2.39–2.46 Å, 4 In at 2.82 Å
Ni ×8 at 0.2105 0.0670 0.5000; neighbours 8 Ni at 2.46–2.60 Å, 2 In at 2.82 Å, 2 La at 3.03 Å
Ni ×8 at 0.3243 0.8243 0.7507; neighbours 7 Ni at 2.39–2.53 Å, 3 In at 2.64–2.79 Å, 2 La at 3.28 Å
Volume 165.6 Å³ per formula unit, formation energy -285 kJ/mol